# Relaxed crystal structures (computed, ±0.05 eV per atom)

### MgCeTi2O6
Space group Cm (No. 8), 20 atoms in the conventional cell
Cell: a = 9.475 Å, b = 4.001 Å, c = 7.125 Å, β = 114.72 °
Ce ×2 at 0.9613 0.0000 0.5100; neighbours 8 O at 2.24–3.23 Å
Mg ×2 at 0.0209 0.5000 0.2073; neighbours 5 O at 2.00–2.08 Å
Ti ×2 at 0.3000 0.5000 0.8892; neighbours 6 O at 1.80–2.45 Å
Ti ×2 at 0.6792 0.5000 0.0789; neighbours 6 O at 1.90–2.04 Å
O ×2 at 0.9890 0.0000 0.8373; neighbours 2 Ti at 1.90–1.97 Å, 1 Ce at 2.24 Å
O ×2 at 0.0306 0.0000 0.2199; neighbours 2 Mg at 2.00 Å, 2 Ti at 2.04–2.45 Å, 1 Ce at 2.42 Å
O ×2 at 0.1643 0.5000 0.6221; neighbours 1 Ti at 1.80 Å, 3 Ce at 2.66–3.23 Å
O ×2 at 0.8644 0.5000 0.3424; neighbours 1 Ti at 1.96 Å, 1 Mg at 2.08 Å, 2 Ce at 2.31 Å
O ×2 at 0.3233 0.0000 0.9385; neighbours 3 Ti at 2.00–2.03 Å, 1 Mg at 2.04 Å
O ×2 at 0.6890 0.0000 0.0944; neighbours 3 Ti at 2.00–2.13 Å, 1 Mg at 2.06 Å, 1 Ce at 3.01 Å
Volume 122.7 Å³ per formula unit, formation energy -32.78 eV per formula unit

### Cs6Ge2O7
Space group P2_1/c (No. 14), 30 atoms in the conventional cell
Cell: a = 7.128 Å, b = 9.734 Å, c = 11.984 Å, β = 125.33 °
Cs ×4 at 0.6112 0.7793 0.7243; neighbours 7 O at 3.00–3.75 Å
Cs ×4 at 0.9761 0.6461 0.0894; neighbours 7 O at 3.03–3.72 Å
Cs ×4 at 0.2070 0.5252 0.4550; neighbours 6 O at 2.92–3.65 Å
Ge ×4 at 0.3305 0.8665 0.3751; neighbours 4 O at 1.75–1.82 Å
O ×2 at 0.5000 0.0000 0.5000; neighbours 2 Ge at 1.82 Å, 4 Cs at 3.16–3.24 Å
O ×4 at 0.7310 0.0789 0.7818; neighbours 1 Ge at 1.75 Å, 5 Cs at 2.95–3.19 Å
O ×4 at 0.4942 0.2798 0.5647; neighbours 1 Ge at 1.75 Å, 6 Cs at 2.92–3.72 Å
O ×4 at 0.9175 0.3436 0.1292; neighbours 1 Ge at 1.75 Å, 7 Cs at 3.00–3.75 Å
Volume 339.2 Å³ per formula unit, formation energy -29.35 eV per formula unit

### PmAuZn2
Space group Fm-3m (No. 225), 16 atoms in the conventional cell
Cell: a = 6.647 Å
Pm ×4 at 0.5000 0.5000 0.0000; neighbours 8 Zn at 2.88 Å, 6 Au at 3.32 Å, 12 Pm at 4.70 Å
Zn ×8 at 0.2500 0.7500 0.7500; neighbours 4 Pm at 2.88 Å, 4 Au at 2.88 Å
Au ×4 at 0.5000 0.5000 0.5000; neighbours 8 Zn at 2.88 Å, 6 Pm at 3.32 Å
Volume 73.4 Å³ per formula unit, formation energy -1.86 eV per formula unit
Same arrangement of atoms: AcHg2Tl, KCaNi2

### CuZrO4F6
Space group P2_1 (No. 4), 24 atoms in the conventional cell
Cell: a = 7.318 Å, b = 7.537 Å, c = 7.678 Å, β = 112.68 °
Zr ×2 at 0.5085 0.4861 0.2613; neighbours 6 F at 1.93–2.05 Å
Cu ×2 at 0.5042 0.9838 0.2459; neighbours 4 F at 1.89 Å, 1 O at 2.47 Å
O ×2 at 0.9793 0.6020 0.9273; neighbours 2 O at 1.26 Å
O ×2 at 0.9752 0.4855 0.8084; neighbours 1 O at 1.26 Å
O ×2 at 0.8307 0.6104 0.9738; neighbours 1 O at 1.27 Å
O ×2 at 0.1566 0.3942 0.5482; neighbours 1 Cu at 2.47 Å
F ×2 at 0.4446 0.4684 0.9786; neighbours 1 Cu at 1.90 Å, 1 Zr at 2.04 Å
F ×2 at 0.5675 0.5076 0.5434; neighbours 1 Cu at 1.89 Å, 1 Zr at 2.05 Å
F ×2 at 0.2257 0.0728 0.6788; neighbours 1 Zr at 1.93 Å
F ×2 at 0.7565 0.9187 0.7595; neighbours 1 Zr at 1.95 Å
F ×2 at 0.4169 0.7448 0.2154; neighbours 1 Cu at 1.89 Å, 1 Zr at 2.05 Å
F ×2 at 0.5883 0.2252 0.2772; neighbours 1 Cu at 1.91 Å, 1 Zr at 2.04 Å
Volume 195.4 Å³ per formula unit, formation energy -20.77 eV per formula unit

### Ni17As12O48
Space group C2 (No. 5), 154 atoms in the conventional cell
Cell: a = 9.584 Å, b = 18.091 Å, c = 9.589 Å, β = 90.02 °
Ni ×4 at 0.2443 0.5238 0.2498; neighbours 6 O at 2.02–2.12 Å
Ni ×4 at 0.9945 0.6258 0.2454; neighbours 6 O at 1.99–2.10 Å
Ni ×4 at 0.7537 0.8743 0.0062; neighbours 6 O at 1.89–2.08 Å
Ni ×2 at 0.0000 0.7740 0.5000; neighbours 6 O at 2.01–2.12 Å
Ni ×2 at 0.5000 0.7738 0.0000; neighbours 6 O at 2.00–2.14 Å
Ni ×2 at 0.0000 0.7255 0.0000; neighbours 6 O at 2.00–2.07 Å
Ni ×4 at 0.2439 0.9752 0.2471; neighbours 6 O at 1.98–2.10 Å
Ni ×4 at 0.7487 0.8755 0.4998; neighbours 6 O at 1.98–2.11 Å
Ni ×2 at 0.0000 0.5154 0.5000; neighbours 6 O at 2.07–2.28 Å
Ni ×4 at 0.5025 0.6249 0.7552; neighbours 6 O at 2.01–2.10 Å
Ni ×2 at 0.5000 0.7265 0.5000; neighbours 6 O at 2.01–2.09 Å
As ×4 at 0.9482 0.8748 0.2021; neighbours 4 O at 1.66–1.73 Å
As ×4 at 0.2984 0.6251 0.9523; neighbours 4 O at 1.68 Å
As ×2 at 0.5000 0.9932 0.0000; neighbours 4 O at 1.68–1.71 Å
As ×4 at 0.2458 0.7533 0.2482; neighbours 4 O at 1.68–1.71 Å
As ×4 at 0.2049 0.6274 0.5510; neighbours 4 O at 1.66–1.74 Å
As ×4 at 0.4569 0.8735 0.6987; neighbours 4 O at 1.67–1.74 Å
As ×2 at 0.5000 0.5013 0.5000; neighbours 4 O at 1.68 Å
O ×4 at 0.1177 0.8086 0.9101; neighbours 1 As at 1.73 Å, 2 Ni at 1.89–2.07 Å
O ×4 at 0.8337 0.9401 0.1379; neighbours 1 As at 1.73 Å, 2 Ni at 1.90–2.04 Å
O ×4 at 0.3291 0.6035 0.1203; neighbours 1 As at 1.68 Å, 2 Ni at 2.04–2.07 Å
O ×4 at 0.1117 0.7083 0.1738; neighbours 1 As at 1.68 Å, 2 Ni at 1.99–2.00 Å
O ×4 at 0.0897 0.8549 0.6334; neighbours 1 As at 1.66 Å, 2 Ni at 2.04–2.12 Å
O ×4 at 0.5837 0.8573 0.1343; neighbours 1 As at 1.67 Å, 2 Ni at 2.06–2.14 Å
O ×4 at 0.8880 0.8960 0.8404; neighbours 1 As at 1.67 Å, 2 Ni at 2.08 Å
O ×4 at 0.0669 0.5377 0.1381; neighbours 1 As at 1.68 Å, 2 Ni at 2.02 Å
O ×4 at 0.3573 0.5572 0.8457; neighbours 1 As at 1.69 Å, 2 Ni at 1.98–2.05 Å
O ×4 at 0.1691 0.7963 0.3828; neighbours 1 As at 1.68 Å, 2 Ni at 1.98–2.01 Å
O ×4 at 0.6414 0.9501 0.9285; neighbours 1 As at 1.71 Å, 2 Ni at 1.90–2.06 Å
O ×4 at 0.6784 0.7985 0.8890; neighbours 1 As at 1.71 Å, 2 Ni at 1.91–2.06 Å
O ×4 at 0.1301 0.6449 0.9185; neighbours 1 As at 1.68 Å, 2 Ni at 2.00–2.07 Å
O ×4 at 0.8673 0.9562 0.5777; neighbours 1 As at 1.68 Å, 2 Ni at 2.00–2.02 Å
O ×4 at 0.1398 0.5533 0.6476; neighbours 1 As at 1.74 Å, 3 Ni at 2.06–2.10 Å
O ×4 at 0.4196 0.5433 0.3641; neighbours 1 As at 1.69 Å, 2 Ni at 2.01–2.04 Å
O ×4 at 0.6241 0.8944 0.6666; neighbours 1 As at 1.68 Å, 2 Ni at 2.03–2.10 Å
O ×4 at 0.1003 0.6945 0.6118; neighbours 1 As at 1.68 Å, 2 Ni at 2.03–2.06 Å
O ×4 at 0.5968 0.6937 0.1068; neighbours 1 As at 1.70 Å, 2 Ni at 2.00–2.05 Å
O ×4 at 0.1461 0.5967 0.3926; neighbours 1 As at 1.71 Å, 3 Ni at 2.09–2.28 Å
O ×4 at 0.6317 0.9485 0.3732; neighbours 1 As at 1.74 Å, 3 Ni at 2.10–2.13 Å
O ×4 at 0.6093 0.8067 0.4039; neighbours 1 As at 1.68 Å, 2 Ni at 2.01–2.04 Å
O ×4 at 0.6212 0.7076 0.6770; neighbours 1 As at 1.68 Å, 2 Ni at 2.02–2.08 Å
O ×4 at 0.6276 0.6433 0.4176; neighbours 1 As at 1.66 Å, 2 Ni at 2.09 Å
Volume 831.3 Å³ per formula unit, formation energy -107.95 eV per formula unit

### Ba2CuClO2
Space group R-3m (No. 166), 18 atoms in the conventional cell
Cell: a = 4.246 Å, c = 28.312 Å
Ba ×6 at 0.3333 0.6667 0.4111; neighbours 3 O at 2.55 Å, 3 Cl at 3.29 Å
Cu ×3 at 0.0000 0.0000 0.5000; neighbours 2 O at 1.80 Å
Cl ×3 at 0.6667 0.3333 0.3333; neighbours 6 Ba at 3.29 Å
O ×6 at 0.0000 0.0000 0.5637; neighbours 1 Cu at 1.80 Å, 3 Ba at 2.55 Å
Volume 147.3 Å³ per formula unit, formation energy -14.60 eV per formula unit
Same arrangement of atoms: Sr2CuBrO2, Ba2CuBrO2

### ZnMn3O7
Space group R-3 (No. 148), 66 atoms in the conventional cell
Cell: a = 7.527 Å, c = 14.212 Å
Mn ×18 at 0.8621 0.2839 0.9979; neighbours 6 O at 1.84–1.96 Å, 2 Mn at 2.80 Å
Zn ×6 at 0.6667 0.3333 0.4620; neighbours 4 O at 1.95 Å
O ×18 at 0.4279 0.1392 0.7346; neighbours 3 Mn at 1.89–1.93 Å
O ×18 at 0.2790 0.4068 0.7393; neighbours 2 Mn at 1.84–1.87 Å, 1 Zn at 1.96 Å
O ×6 at 0.6667 0.3333 0.0676; neighbours 1 Zn at 1.95 Å, 3 Mn at 1.96 Å
Volume 116.2 Å³ per formula unit, formation energy -20.11 eV per formula unit

### LiCoO2
Space group P4/mmm (No. 123), 4 atoms in the conventional cell
Cell: a = 2.951 Å, c = 3.768 Å
Li ×1 at 0.5000 0.5000 0.0000; neighbours 6 O at 1.88–2.09 Å
Co ×1 at 0.0000 0.0000 0.5000; neighbours 6 O at 1.88–2.09 Å
O ×1 at 0.5000 0.5000 0.5000; neighbours 2 Li at 1.88 Å, 4 Co at 2.09 Å
O ×1 at 0.0000 0.0000 0.0000; neighbours 2 Co at 1.88 Å, 4 Li at 2.09 Å
Volume 32.8 Å³ per formula unit, formation energy -6.15 eV per formula unit
Same arrangement of atoms: LiErS2, AgErS2, LiDySe2, NaLaS2